Reactions of CdF2 with fluorides of the alkali metals (computed, from a machine-learned potential, ±4 kJ/mol)

| element | reaction | reaction energy per formula unit formed (kJ/mol) |
| --- | --- | --- |
| Na | NaF + CdF2 → NaCdF3 | 8 |
| K | KF + CdF2 → KCdF3 | -20 |
| Rb | RbF + CdF2 → RbCdF3 | -34 |
| Cs | CsF + CdF2 → CsCdF3 | -47 |